Crystal structure (calculated, ±1.2 kcal/mol per atom)

### Er6Pd5Ga17
Space group C2/m (No. 12), 56 atoms in the conventional cell
Cell: a = 15.520 Å, b = 4.178 Å, c = 15.523 Å, β = 103.92 °
Er ×4 at 0.7468 0.5000 0.2510; neighbours 12 Ga at 3.11–3.19 Å, 4 Pd at 3.50–3.63 Å, 4 Er at 3.74–4.18 Å
Er ×4 at 0.8996 0.5000 0.0977; neighbours 14 Ga at 3.00–3.55 Å, 2 Pd at 3.01–3.02 Å, 3 Er at 3.74–4.18 Å
Er ×4 at 0.9089 0.0000 0.5935; neighbours 4 Pd at 3.01–3.08 Å, 12 Ga at 3.03–3.60 Å, 4 Er at 3.80–4.51 Å
Ga ×4 at 0.6771 0.5000 0.0403; neighbours 4 Ga at 2.54–2.69 Å, 2 Pd at 2.71 Å, 4 Er at 3.02–3.35 Å
Ga ×4 at 0.6736 0.0000 0.5435; neighbours 3 Ga at 2.60–2.65 Å, 3 Pd at 2.61 Å, 4 Er at 3.04–3.55 Å
Ga ×4 at 0.9538 0.5000 0.3274; neighbours 3 Ga at 2.59–2.70 Å, 3 Pd at 2.60–2.62 Å, 4 Er at 3.03–3.46 Å
Ga ×4 at 0.9618 0.0000 0.8222; neighbours 4 Ga at 2.55–2.68 Å, 2 Pd at 2.69 Å, 4 Er at 3.04–3.45 Å
Ga ×4 at 0.7307 0.0000 0.3959; neighbours 4 Ga at 2.49–2.65 Å, 1 Pd at 2.53 Å, 5 Er at 3.04–3.60 Å
Ga ×4 at 0.7396 0.5000 0.8933; neighbours 4 Ga at 2.47–2.69 Å, 1 Pd at 2.56 Å, 5 Er at 3.03–3.53 Å
Ga ×4 at 0.6015 0.0000 0.2643; neighbours 4 Ga at 2.49–2.70 Å, 1 Pd at 2.59 Å, 5 Er at 3.07–3.55 Å
Ga ×4 at 0.6089 0.5000 0.7657; neighbours 4 Ga at 2.47–2.64 Å, 1 Pd at 2.51 Å, 5 Er at 3.00–3.58 Å
Ga ×2 at 0.5000 0.5000 0.0000; neighbours 4 Ga at 2.67 Å, 4 Pd at 2.76 Å, 4 Er at 3.20 Å
Pd ×4 at 0.8943 0.0000 0.3969; neighbours 6 Ga at 2.51–2.62 Å, 2 Pd at 2.89 Å, 4 Er at 3.01–3.50 Å
Pd ×4 at 0.9072 0.5000 0.9048; neighbours 8 Ga at 2.56–2.76 Å, 4 Er at 3.01–3.63 Å
Pd ×2 at 0.0000 0.5000 0.5000; neighbours 4 Ga at 2.60 Å, 4 Pd at 2.89 Å, 4 Er at 3.08 Å
Volume 488.5 Å³ per formula unit, formation energy -508 kcal/mol


Crystal structures

V6GaSi
Space group Pm-3 (No. 200), 8 atoms in the conventional cell
Cell: a = 4.748 Å
V ×6 at 0.0000 0.5000 0.7563; neighbours 10 V at 2.31–2.91 Å, 2 Si at 2.64 Å, 2 Ga at 2.67 Å
Ga ×1 at 0.5000 0.5000 0.5000; neighbours 12 V at 2.67 Å
Si ×1 at 0.0000 0.0000 0.0000; neighbours 12 V at 2.64 Å
Volume 107.0 Å³ per formula unit, formation energy -60 kcal/mol

SiO4
Space group P1 (No. 1), 15 atoms in the conventional cell
Cell: a = 4.942 Å, b = 6.028 Å, c = 8.913 Å, α = 85.17 °, β = 89.22 °, γ = 68.91 °
Si ×1 at 0.9706 0.4554 0.6907; neighbours 4 O at 1.59–1.65 Å, 1 Si at 2.35 Å
Si ×1 at 0.1117 0.5432 0.0041; neighbours 3 O at 1.51–1.61 Å
Si ×1 at 0.5742 0.4410 0.5551; neighbours 5 O at 1.59–1.88 Å, 1 Si at 2.35 Å
O ×1 at 0.5540 0.2658 0.3936; neighbours 1 O at 1.37 Å, 1 Si at 1.88 Å
O ×1 at 0.5709 0.0060 0.8521; neighbours 1 O at 1.21 Å
O ×1 at 0.6802 0.6567 0.6086; neighbours 2 Si at 1.64–1.67 Å
O ×1 at 0.2464 0.7327 0.9850; neighbours 1 Si at 1.51 Å
O ×1 at 0.2713 0.4619 0.6287; neighbours 2 Si at 1.59 Å
O ×1 at 0.1200 0.0127 0.2519; neighbours 1 O at 1.19 Å
O ×1 at 0.0072 0.1527 0.1488; neighbours 1 O at 1.19 Å
O ×1 at 0.0743 0.4204 0.1670; neighbours 1 Si at 1.61 Å
O ×1 at 0.9794 0.4467 0.8724; neighbours 2 Si at 1.60–1.62 Å
O ×1 at 0.5307 0.4983 0.3625; neighbours 1 O at 1.37 Å, 1 Si at 1.72 Å
O ×1 at 0.8737 0.2409 0.6335; neighbours 2 Si at 1.65 Å
O ×1 at 0.5688 0.1090 0.9627; neighbours 1 O at 1.21 Å
Volume 82.3 Å³ per formula unit, formation energy -158 kcal/mol

LiHO2
Space group P-1 (No. 2), 8 atoms in the conventional cell
Cell: a = 3.416 Å, b = 4.707 Å, c = 6.972 Å, α = 72.42 °, β = 83.07 °, γ = 88.65 °
Li ×2 at 0.2803 0.4874 0.3809; neighbours 3 O at 1.85–1.90 Å
H ×2 at 0.7847 0.1260 0.4034; neighbours 1 O at 0.96 Å
O ×2 at 0.7785 0.3259 0.4107; neighbours 1 H at 0.96 Å, 3 Li at 1.85–1.90 Å
O ×2 at 0.4132 0.9802 0.0836; neighbours 1 O at 1.20 Å
Volume 53.0 Å³ per formula unit, formation energy -112 kcal/mol

Rb3Cr
Space group I4/mmm (No. 139), 8 atoms in the conventional cell
Cell: a = 6.471 Å, c = 10.750 Å
Rb ×4 at 0.5000 0.0000 0.7500; neighbours 4 Cr at 4.21 Å, 10 Rb at 4.21–5.38 Å
Rb ×2 at 0.5000 0.5000 0.0000; neighbours 8 Rb at 4.21 Å
Cr ×2 at 0.0000 0.0000 0.0000; neighbours 8 Rb at 4.21 Å
Volume 225.1 Å³ per formula unit, formation energy 59 kcal/mol

CeZn2
Space group Imma (No. 74), 12 atoms in the conventional cell
Cell: a = 4.623 Å, b = 7.488 Å, c = 7.458 Å
Ce ×4 at 0.5000 0.7500 0.5444; neighbours 12 Zn at 3.12–3.40 Å, 8 Ce at 3.80–4.96 Å
Zn ×8 at 0.5000 0.9387 0.1639; neighbours 4 Zn at 2.61–2.83 Å, 6 Ce at 3.12–3.40 Å
Volume 64.5 Å³ per formula unit, formation energy -25 kcal/mol

Gd2Co2Al
Space group Immm (No. 71), 10 atoms in the conventional cell
Cell: a = 4.059 Å, b = 5.487 Å, c = 8.531 Å
Gd ×4 at 0.5000 0.5000 0.7040; neighbours 6 Co at 2.94 Å, 4 Al at 3.24 Å, 7 Gd at 3.48–4.06 Å
Al ×2 at 0.5000 0.0000 0.5000; neighbours 4 Co at 2.54 Å, 8 Gd at 3.24 Å
Co ×4 at 0.0000 0.2779 0.5000; neighbours 2 Co at 2.44–3.05 Å, 2 Al at 2.54 Å, 6 Gd at 2.94 Å
Volume 95.0 Å³ per formula unit, formation energy -39 kcal/mol

Ca3Al2SO8F8
Space group C2/c (No. 15), 88 atoms in the conventional cell
Cell: a = 13.987 Å, b = 8.795 Å, c = 9.646 Å, β = 95.38 °
Ca ×8 at 0.2201 0.2949 0.7946; neighbours 5 F at 2.37–2.52 Å, 4 O at 2.38–2.87 Å
Ca ×4 at 0.0000 0.0078 0.2500; neighbours 4 F at 2.27 Å, 4 O at 2.39–2.84 Å
Al ×8 at 0.3035 0.5775 0.9908; neighbours 4 F at 1.72–1.81 Å, 2 O at 1.87 Å
S ×4 at 0.0000 0.6674 0.2500; neighbours 4 O at 1.46–1.51 Å
O ×8 at 0.0619 0.2274 0.8438; neighbours 1 S at 1.51 Å, 2 Ca at 2.38 Å
O ×8 at 0.0668 0.5785 0.1760; neighbours 1 S at 1.46 Å, 1 Ca at 2.59 Å
O ×8 at 0.2057 0.7109 0.0302; neighbours 1 O at 1.58 Å, 2 Al at 1.87 Å, 1 Ca at 2.54 Å
O ×8 at 0.0805 0.2695 0.1332; neighbours 2 Ca at 2.84–2.87 Å
F ×8 at 0.6448 0.3973 0.8335; neighbours 1 Al at 1.79 Å, 2 Ca at 2.27–2.52 Å
F ×8 at 0.5869 0.4687 0.0661; neighbours 1 Al at 1.72 Å, 1 Ca at 2.27 Å
F ×8 at 0.7402 0.6048 0.9778; neighbours 1 Al at 1.75 Å, 2 Ca at 2.38–2.43 Å
F ×8 at 0.2483 0.4387 0.3144; neighbours 1 Al at 1.81 Å, 2 Ca at 2.37 Å
Volume 295.3 Å³ per formula unit, formation energy -1371 kcal/mol

AgHgAsO4
Space group Fdd2 (No. 43), 56 atoms in the conventional cell
Cell: a = 6.169 Å, b = 12.223 Å, c = 10.346 Å
Ag ×8 at 0.5000 0.5000 0.6959; neighbours 6 O at 2.27–2.67 Å
Hg ×8 at 0.5000 0.5000 0.0608; neighbours 6 O at 2.20–2.54 Å
As ×8 at 0.5000 0.5000 0.3779; neighbours 4 O at 1.68–1.70 Å
O ×16 at 0.6318 0.5833 0.2718; neighbours 1 As at 1.70 Å, 2 Hg at 2.20–2.54 Å, 1 Ag at 2.61 Å
O ×16 at 0.6701 0.4294 0.4733; neighbours 1 As at 1.68 Å, 2 Ag at 2.27–2.67 Å, 1 Hg at 2.39 Å
Volume 97.5 Å³ per formula unit, formation energy -157 kcal/mol